## Relaxed crystal structures (computed, machine-learned potential, ±0.05 eV per atom)

### Ca9Co4Y3O24
Space group P1 (No. 1), 40 atoms in the conventional cell
Cell: a = 6.276 Å, b = 6.293 Å, c = 12.530 Å, α = 89.01 °, β = 88.11 °, γ = 89.17 °
Ca ×1 at 0.7464 0.1050 0.1990; neighbours 8 O at 2.33–2.60 Å
Ca ×1 at 0.3935 0.7529 0.5550; neighbours 8 O at 2.36–2.59 Å
Ca ×1 at 0.3936 0.7492 0.0509; neighbours 8 O at 2.34–2.60 Å
Ca ×1 at 0.2500 0.8931 0.7998; neighbours 8 O at 2.33–2.66 Å
Ca ×1 at 0.2482 0.8968 0.3014; neighbours 8 O at 2.34–2.58 Å
Ca ×1 at 0.6057 0.2390 0.9487; neighbours 8 O at 2.33–2.62 Å
Ca ×1 at 0.6060 0.2568 0.4459; neighbours 8 O at 2.35–2.58 Å
Ca ×1 at 0.9032 0.6077 0.6276; neighbours 8 O at 2.33–2.67 Å
Ca ×1 at 0.8964 0.5998 0.1233; neighbours 8 O at 2.34–2.57 Å
Y ×1 at 0.1073 0.3880 0.8737; neighbours 8 O at 2.28–2.55 Å
Y ×1 at 0.1020 0.3999 0.3738; neighbours 8 O at 2.30–2.55 Å
Y ×1 at 0.7536 0.1050 0.6982; neighbours 8 O at 2.28–2.56 Å
Co ×1 at 0.5081 0.5024 0.7514; neighbours 6 O at 1.79–1.94 Å
Co ×1 at 0.5015 0.5041 0.2495; neighbours 6 O at 1.80–1.91 Å
Co ×1 at 0.9986 0.9910 0.9999; neighbours 6 O at 1.79–1.91 Å
Co ×1 at 0.9993 0.0017 0.4978; neighbours 6 O at 1.79–1.91 Å
O ×1 at 0.7985 0.4243 0.7838; neighbours 1 Co at 1.94 Å, 2 Y at 2.28–2.32 Å, 2 Ca at 2.33–2.62 Å
O ×1 at 0.7819 0.4372 0.2878; neighbours 1 Co at 1.88 Å, 1 Y at 2.32 Å, 3 Ca at 2.38–2.50 Å
O ×1 at 0.5798 0.7864 0.7175; neighbours 1 Co at 1.89 Å, 1 Y at 2.30 Å, 3 Ca at 2.38–2.55 Å
O ×1 at 0.5719 0.7780 0.2172; neighbours 1 Co at 1.82 Å, 4 Ca at 2.35–2.57 Å
O ×1 at 0.4428 0.5578 0.8888; neighbours 1 Co at 1.80 Å, 3 Ca at 2.36–2.66 Å, 1 Y at 2.39 Å
O ×1 at 0.4256 0.5707 0.3918; neighbours 1 Co at 1.88 Å, 1 Y at 2.33 Å, 3 Ca at 2.36–2.58 Å
O ×1 at 0.0614 0.9379 0.6421; neighbours 1 Co at 1.90 Å, 1 Y at 2.28 Å, 3 Ca at 2.33–2.59 Å
O ×1 at 0.0722 0.9360 0.1346; neighbours 1 Co at 1.79 Å, 4 Ca at 2.40–2.53 Å
O ×1 at 0.2723 0.0758 0.9643; neighbours 1 Co at 1.84 Å, 3 Ca at 2.34–2.43 Å, 1 Y at 2.48 Å
O ×1 at 0.2690 0.0827 0.4710; neighbours 1 Co at 1.79 Å, 3 Ca at 2.40–2.45 Å, 1 Y at 2.55 Å
O ×1 at 0.9308 0.2879 0.5344; neighbours 1 Co at 1.91 Å, 2 Ca at 2.35–2.36 Å, 2 Y at 2.35–2.56 Å
O ×1 at 0.9294 0.2801 0.0315; neighbours 1 Co at 1.91 Å, 3 Ca at 2.33–2.60 Å, 1 Y at 2.33 Å
O ×1 at 0.2220 0.5638 0.7197; neighbours 1 Co at 1.88 Å, 1 Y at 2.31 Å, 3 Ca at 2.33–2.58 Å
O ×1 at 0.2124 0.5705 0.2178; neighbours 1 Co at 1.91 Å, 1 Y at 2.30 Å, 3 Ca at 2.34–2.60 Å
O ×1 at 0.4344 0.2161 0.7835; neighbours 1 Co at 1.90 Å, 2 Y at 2.34–2.55 Å, 2 Ca at 2.36 Å
O ×1 at 0.4156 0.2264 0.2872; neighbours 1 Co at 1.88 Å, 3 Ca at 2.34–2.44 Å, 1 Y at 2.47 Å
O ×1 at 0.5657 0.4241 0.6170; neighbours 1 Co at 1.79 Å, 3 Ca at 2.41–2.45 Å, 1 Y at 2.53 Å
O ×1 at 0.5572 0.4225 0.1143; neighbours 1 Co at 1.80 Å, 4 Ca at 2.40–2.54 Å
O ×1 at 0.9305 0.0627 0.8571; neighbours 1 Co at 1.90 Å, 2 Y at 2.32–2.36 Å, 2 Ca at 2.36–2.55 Å
O ×1 at 0.9360 0.0769 0.3559; neighbours 1 Co at 1.89 Å, 1 Y at 2.32 Å, 3 Ca at 2.33–2.58 Å
O ×1 at 0.7198 0.9434 0.5326; neighbours 1 Co at 1.83 Å, 1 Y at 2.34 Å, 3 Ca at 2.35–2.67 Å
O ×1 at 0.7223 0.9186 0.0321; neighbours 1 Co at 1.83 Å, 4 Ca at 2.34–2.54 Å
O ×1 at 0.0726 0.7068 0.9604; neighbours 1 Co at 1.91 Å, 1 Y at 2.30 Å, 3 Ca at 2.36–2.54 Å
O ×1 at 0.0624 0.7210 0.4620; neighbours 1 Co at 1.86 Å, 1 Y at 2.33 Å, 3 Ca at 2.38–2.54 Å
Volume 494.5 Å³ per formula unit, formation energy -97.20 eV per formula unit

### VP4O12
Space group P-1 (No. 2), 34 atoms in the conventional cell
Cell: a = 7.223 Å, b = 8.058 Å, c = 9.067 Å, α = 112.03 °, β = 90.05 °, γ = 116.00 °
V ×2 at 0.8272 0.0039 0.7507; neighbours 6 O at 1.78–1.96 Å
P ×2 at 0.2698 0.2468 0.6537; neighbours 4 O at 1.49–1.57 Å
P ×2 at 0.0219 0.7536 0.8454; neighbours 4 O at 1.48–1.58 Å
P ×2 at 0.7097 0.3319 0.7109; neighbours 4 O at 1.45–1.60 Å
P ×2 at 0.3797 0.6731 0.7892; neighbours 4 O at 1.45–1.61 Å
O ×2 at 0.9215 0.8138 0.7436; neighbours 1 P at 1.50 Å, 1 V at 1.91 Å
O ×2 at 0.8201 0.3015 0.2505; neighbours 2 P at 1.55–1.60 Å
O ×2 at 0.1490 0.4479 0.1468; neighbours 2 P at 1.58–1.60 Å
O ×2 at 0.7836 0.9050 0.5174; neighbours 1 P at 1.49 Å, 1 V at 1.93 Å
O ×2 at 0.8758 0.0944 0.9851; neighbours 1 P at 1.48 Å, 1 V at 1.94 Å
O ×2 at 0.5879 0.3191 0.0499; neighbours 1 P at 1.45 Å
O ×2 at 0.5502 0.8106 0.7315; neighbours 1 P at 1.50 Å, 1 V at 1.88 Å
O ×2 at 0.2569 0.6823 0.4497; neighbours 1 P at 1.45 Å
O ×2 at 0.7528 0.1931 0.7685; neighbours 1 P at 1.54 Å, 1 V at 1.78 Å
O ×2 at 0.8819 0.8076 0.2396; neighbours 1 P at 1.49 Å, 1 V at 1.96 Å
O ×2 at 0.4831 0.2905 0.7441; neighbours 2 P at 1.57 Å
O ×2 at 0.6906 0.5492 0.3531; neighbours 2 P at 1.57–1.61 Å
Volume 215.5 Å³ per formula unit, formation energy -40.05 eV per formula unit

### YSb
Space group C2/m (No. 12), 4 atoms in the conventional cell
Cell: a = 5.847 Å, b = 4.601 Å, c = 4.009 Å, β = 90.87 °
Y ×2 at 0.0000 0.0000 0.5000; neighbours 8 Sb at 3.05–3.57 Å, 8 Y at 3.72–4.60 Å
Sb ×2 at 0.5000 0.0000 0.0000; neighbours 8 Y at 3.05–3.57 Å
Volume 53.9 Å³ per formula unit, formation energy -2.07 eV per formula unit

### Sr2CoO4
Space group Cmce (No. 64), 28 atoms in the conventional cell
Cell: a = 12.433 Å, b = 5.328 Å, c = 5.328 Å
Sr ×8 at 0.6435 0.5000 0.5000; neighbours 9 O at 2.48–2.67 Å
Co ×4 at 0.5000 0.5000 0.0000; neighbours 6 O at 1.85–1.95 Å
O ×8 at 0.8431 0.5000 0.5000; neighbours 1 Co at 1.95 Å, 5 Sr at 2.48–2.67 Å
O ×8 at 0.0000 0.2453 0.7547; neighbours 2 Co at 1.85–1.92 Å, 4 Sr at 2.59 Å
Volume 88.2 Å³ per formula unit, formation energy -16.08 eV per formula unit

### Zr3S4
Space group C2/m (No. 12), 70 atoms in the conventional cell
Cell: a = 59.382 Å, b = 3.610 Å, c = 6.300 Å, β = 90.87 °
Zr ×4 at 0.3494 0.0000 0.9354; neighbours 6 S at 2.51–2.67 Å
Zr ×4 at 0.2501 0.5000 0.7207; neighbours 6 S at 2.58–2.67 Å
Zr ×4 at 0.1512 0.0000 0.5063; neighbours 6 S at 2.59–2.73 Å
Zr ×4 at 0.0506 0.0000 0.8140; neighbours 6 S at 2.61–2.69 Å
Zr ×4 at 0.0505 0.5000 0.3739; neighbours 6 S at 2.49–2.64 Å
Zr ×4 at 0.4026 0.0000 0.3058; neighbours 6 S at 2.51–2.65 Å
Zr ×4 at 0.1987 0.5000 0.3897; neighbours 6 S at 2.55–2.60 Å
Zr ×2 at 0.5000 0.0000 0.0000; neighbours 6 S at 2.51–2.59 Å
S ×4 at 0.0774 0.0000 0.4886; neighbours 5 Zr at 2.51–2.62 Å
S ×4 at 0.4773 0.0000 0.3337; neighbours 4 Zr at 2.49–2.61 Å
S ×4 at 0.3765 0.0000 0.6343; neighbours 4 Zr at 2.51–2.60 Å
S ×4 at 0.3747 0.5000 0.1403; neighbours 5 Zr at 2.65–2.73 Å
S ×4 at 0.2782 0.5000 0.4051; neighbours 5 Zr at 2.58–2.62 Å
S ×4 at 0.2734 0.0000 0.9215; neighbours 4 Zr at 2.59–2.67 Å
S ×4 at 0.1780 0.0000 0.1787; neighbours 5 Zr at 2.53–2.62 Å
S ×4 at 0.1736 0.5000 0.7143; neighbours 4 Zr at 2.55–2.61 Å
S ×4 at 0.0737 0.5000 0.0207; neighbours 4 Zr at 2.51–2.63 Å
S ×4 at 0.0260 0.0000 0.1691; neighbours 5 Zr at 2.59–2.69 Å
Volume 135.0 Å³ per formula unit, formation energy -12.69 eV per formula unit

### TlBCl2
Space group P1 (No. 1), 4 atoms in the conventional cell
Cell: a = 3.565 Å, b = 5.516 Å, c = 5.525 Å, α = 109.93 °, β = 91.75 °, γ = 93.64 °
Tl ×1 at 0.4243 0.7939 0.4177; neighbours 2 Cl at 3.39 Å
B ×1 at 0.0663 0.1336 0.7581; neighbours 2 Cl at 1.79 Å
Cl ×1 at 0.0154 0.1243 0.0756; neighbours 1 B at 1.79 Å, 1 Tl at 3.40 Å
Cl ×1 at 0.9940 0.4481 0.7487; neighbours 1 B at 1.79 Å, 1 Tl at 3.39 Å
Volume 101.8 Å³ per formula unit, formation energy -1.04 eV per formula unit

### HoNiGa4
Space group Cmcm (No. 63), 24 atoms in the conventional cell
Cell: a = 4.049 Å, b = 15.166 Å, c = 6.469 Å
Ho ×4 at 0.0000 0.8815 0.7500; neighbours 13 Ga at 2.87–3.31 Å, 4 Ni at 3.13–3.61 Å, 2 Ho at 4.05 Å
Ga ×8 at 0.5000 0.8144 0.4501; neighbours 3 Ni at 2.38–2.47 Å, 6 Ga at 2.59–2.97 Å, 3 Ho at 2.98–3.24 Å
Ga ×4 at 0.5000 0.5708 0.7500; neighbours 1 Ni at 2.32 Å, 8 Ga at 2.80–2.97 Å, 3 Ho at 2.87–3.31 Å
Ga ×4 at 0.0000 0.5000 0.0000; neighbours 6 Ga at 2.80–2.83 Å, 4 Ho at 3.15 Å
Ni ×4 at 0.0000 0.7763 0.2500; neighbours 7 Ga at 2.32–2.47 Å, 4 Ho at 3.13–3.61 Å
Volume 99.3 Å³ per formula unit, formation energy -3.70 eV per formula unit

### YbBi2ClO4
Space group P4/mmm (No. 123), 8 atoms in the conventional cell
Cell: a = 3.810 Å, c = 8.807 Å
Yb ×1 at 0.0000 0.0000 0.0000; neighbours 8 O at 2.33 Å
Bi ×2 at 0.5000 0.5000 0.2799; neighbours 4 O at 2.21 Å, 4 Cl at 3.32 Å
Cl ×1 at 0.0000 0.0000 0.5000; neighbours 8 Bi at 3.32 Å
O ×4 at 0.5000 0.0000 0.1529; neighbours 2 Bi at 2.21 Å, 2 Yb at 2.33 Å
Volume 127.9 Å³ per formula unit, formation energy -16.90 eV per formula unit

---

## CaMg14YO16 polymorphs (±20 kJ/mol)

a) P4/mmm, 324.8 Å³ per formula unit, energy above the lowest 0.0 kJ/mol; a = 8.637 Å, c = 4.354 Å
   Ca: 6 O at 2.18–2.27 Å
   Y: 6 O at 2.18–2.22 Å
   Mg: 6 O at 2.05–2.27 Å
   O: 4 to 6 Mg at 2.05–2.27 Å, 0 to 2 Ca at 2.18–2.27 Å, 0 to 2 Y at 2.18–2.22 Å
b) Pmmm, 326.8 Å³ per formula unit, energy above the lowest 16.4 kJ/mol; a = 4.350 Å, b = 8.630 Å, c = 8.706 Å
   Ca: 6 O at 2.17–2.29 Å
   Y: 6 O at 2.16–2.25 Å
   Mg: 6 O at 2.03–2.28 Å
   O: 4 to 6 Mg at 2.03–2.28 Å, 0 to 2 Ca at 2.17–2.29 Å, 0 to 2 Y at 2.16–2.25 Å

---

## Relaxed crystal structure (±0.03 eV per atom)

Ca2Y2Si4C3O23
Space group Cmc2_1 (No. 36), 136 atoms in the conventional cell
Cell: a = 14.047 Å, b = 13.275 Å, c = 9.608 Å
Ca ×8 at 0.3325 0.6641 0.5821; neighbours 8 O at 2.30–2.99 Å
Y ×8 at 0.6670 0.3679 0.5323; neighbours 8 O at 2.20–2.59 Å
Si ×8 at 0.3909 0.8861 0.9744; neighbours 4 O at 1.60–1.62 Å
Si ×8 at 0.8906 0.4186 0.6582; neighbours 4 O at 1.60–1.62 Å
C ×8 at 0.6572 0.4426 0.8004; neighbours 3 O at 1.27–1.29 Å
C ×4 at 0.5000 0.6576 0.8613; neighbours 3 O at 1.27–1.31 Å
O ×8 at 0.8726 0.4354 0.8230; neighbours 2 Si at 1.62 Å
O ×8 at 0.6814 0.2037 0.5068; neighbours 1 Si at 1.60 Å, 1 Y at 2.20 Å, 1 Ca at 2.30 Å
O ×4 at 0.5000 0.8478 0.9846; neighbours 2 Si at 1.62 Å
O ×4 at 0.5000 0.8842 0.6338; neighbours 2 Si at 1.62 Å
O ×4 at 0.5000 0.6313 0.9928; neighbours 1 C at 1.31 Å, 2 Y at 2.38 Å
O ×8 at 0.6731 0.5018 0.6963; neighbours 1 C at 1.29 Å, 1 Y at 2.38 Å, 1 Ca at 2.42 Å
O ×8 at 0.4202 0.6699 0.8009; neighbours 1 C at 1.27 Å, 1 Ca at 2.44 Å, 1 Y at 2.59 Å
O ×8 at 0.8201 0.3371 0.5922; neighbours 1 Si at 1.60 Å, 1 Y at 2.26 Å, 1 Ca at 2.31 Å
O ×8 at 0.2461 0.6465 0.8063; neighbours 1 Ca at 2.48 Å, 1 Y at 2.50 Å
O ×4 at 0.5000 0.7890 0.3625; neighbours 1 O at 1.20 Å
O ×8 at 0.6575 0.4746 0.9263; neighbours 1 C at 1.28 Å, 1 Y at 2.33 Å, 1 Ca at 2.38 Å
O ×8 at 0.6417 0.3500 0.7742; neighbours 1 C at 1.27 Å, 1 Y at 2.36 Å, 1 Ca at 2.99 Å
O ×8 at 0.1275 0.5274 0.5886; neighbours 2 Si at 1.61 Å
O ×4 at 0.5000 0.7243 0.4499; neighbours 1 O at 1.20 Å, 2 Ca at 2.79 Å
Volume 447.9 Å³ per formula unit, formation energy -82.97 eV per formula unit